Mixtures of solids and their lowest-energy products at 0 K (calculated)

GaCl3 + Hg: no products of lower energy found
3 PtI2 + 2 Bi ⟶ 3 Pt + 2 BiI3   -49 ± 5 kcal/mol
GaF3 + Bi: no products of lower energy found

---

GaCl3 + YCl3: no products of lower energy found

CuCl2 + OsCl4: no products of lower energy found

GeI2 + SnI2: no products of lower energy found

---

GaCl3 + PtCl2: no products of lower energy found
Hg2F2 + Ir: no products of lower energy found
Li2O + Co: no products of lower energy found